Crystal structures (computed, from a machine-learned potential, ±0.03 eV per atom)

Li2FeV3O8
Space group Cc (No. 9), 56 atoms in the conventional cell
Cell: a = 5.765 Å, b = 10.029 Å, c = 9.519 Å, β = 91.06 °
Li ×4 at 0.5144 0.8320 0.8980
Li ×4 at 0.4881 0.5087 0.9930
V ×4 at 0.2491 0.9109 0.2084
V ×4 at 0.7303 0.9318 0.2119
V ×4 at 0.5248 0.6773 0.2230
Fe ×4 at 0.4852 0.8279 0.4986
O ×4 at 0.2420 0.9186 0.6011
O ×4 at 0.5158 0.9824 0.3346
O ×4 at 0.5055 0.8320 0.0993
O ×4 at 0.4978 0.5053 0.3088
O ×4 at 0.7521 0.9103 0.6028
O ×4 at 0.2817 0.7617 0.3383
O ×4 at 0.7284 0.7549 0.3347
O ×4 at 0.9846 0.8417 0.1016
Volume 137.6 Å³ per formula unit, formation energy -32.92 eV per formula unit

MgCu2MnSnS4
Space group P1 (No. 1), 9 atoms in the conventional cell
Cell: a = 5.874 Å, b = 6.066 Å, c = 6.628 Å, α = 63.81 °, β = 66.09 °, γ = 79.26 °
Mg ×1 at 0.7117 0.7917 0.5182
Mn ×1 at 0.0093 0.0061 0.9656
Cu ×1 at 0.2312 0.7219 0.5104
Cu ×1 at 0.8585 0.3910 0.3854
Sn ×1 at 0.5164 0.3928 0.1069
S ×1 at 0.6397 0.7227 0.2050
S ×1 at 0.0424 0.0756 0.2865
S ×1 at 0.3148 0.7380 0.8233
S ×1 at 0.9259 0.4101 0.6988
Volume 193.7 Å³ per formula unit, formation energy -6.35 eV per formula unit

BaCaTbSnO6
Space group C2/c (No. 15), 40 atoms in the conventional cell
Cell: a = 8.217 Å, b = 8.215 Å, c = 8.262 Å, β = 90.09 °
Ba ×4 at 0.5000 0.5115 0.2500
Ca ×4 at 0.5000 0.0150 0.2500
Tb ×4 at 0.2500 0.7500 0.0000
Sn ×4 at 0.7500 0.7500 0.0000
O ×8 at 0.2143 0.0049 0.9998
O ×8 at 0.5053 0.2056 0.5497
O ×8 at 0.6990 0.2328 0.2551
Volume 139.4 Å³ per formula unit, formation energy -29.42 eV per formula unit

Na3ScGaP3O12
Space group P1 (No. 1), 80 atoms in the conventional cell
Cell: a = 8.738 Å, b = 8.761 Å, c = 12.477 Å, α = 90.26 °, β = 90.01 °, γ = 90.13 °
Na: neighbours 6 to 10 O at 2.28–3.03 Å
Sc: neighbours 6 O at 1.97–2.16 Å
Ga: neighbours 6 O at 1.87–2.10 Å
P: neighbours 4 O at 1.51–1.55 Å
O: neighbours 1 P at 1.51–1.55 Å, 0 to 1 Sc at 1.97–2.16 Å, 1 to 3 Na at 2.28–3.03 Å, 0 to 1 Ga at 1.87–2.10 Å
Volume 238.8 Å³ per formula unit, formation energy -55.09 eV per formula unit

Cd12B8Ge17O58
Space group P-4 (No. 81), 95 atoms in the conventional cell
Cell: a = 14.877 Å, c = 4.676 Å
Cd ×4 at 0.8534 0.8938 0.9883
Cd ×4 at 0.6386 0.7545 0.9970
Cd ×4 at 0.6757 0.0112 0.9850
Ge ×1 at 0.0000 0.0000 0.5000
Ge ×4 at 0.5138 0.8957 0.4994
Ge ×4 at 0.2829 0.8080 0.5002
Ge ×4 at 0.4629 0.6447 0.4923
Ge ×4 at 0.4226 0.7832 0.9980
B ×4 at 0.7075 0.8818 0.4712
B ×4 at 0.1847 0.9722 0.4591
O ×4 at 0.7661 0.9502 0.3446
O ×4 at 0.9653 0.8218 0.2433
O ×4 at 0.5034 0.7189 0.2275
O ×4 at 0.3492 0.8571 0.7663
O ×4 at 0.5198 0.8139 0.7676
O ×4 at 0.3291 0.7424 0.2277
O ×4 at 0.2272 0.8924 0.3126
O ×2 at 0.5000 0.0000 0.6772
O ×4 at 0.6177 0.8980 0.3269
O ×4 at 0.0949 0.9782 0.2967
O ×4 at 0.7063 0.8790 0.7727
O ×4 at 0.5584 0.6007 0.6647
O ×4 at 0.3938 0.6873 0.7617
O ×4 at 0.2050 0.7381 0.6675
O ×4 at 0.4323 0.8872 0.2309
Volume 1034.9 Å³ per formula unit, formation energy -193.20 eV per formula unit

Na2LaYSiS2O12
Space group P1 (No. 1), 114 atoms in the conventional cell
Cell: a = 9.010 Å, b = 9.147 Å, c = 22.302 Å, α = 89.14 °, β = 89.12 °, γ = 60.96 °
Na: neighbours 5 to 8 O at 2.22–3.01 Å
La: neighbours 7 to 9 O at 2.24–3.35 Å
Y: neighbours 6 to 8 O at 2.11–2.71 Å
Si: neighbours 4 O at 1.60–1.67 Å
S: neighbours 4 O at 1.45–1.50 Å
O: neighbours 0 to 1 S at 1.45–1.50 Å, 0 to 2 Y at 2.11–2.71 Å, 0 to 3 Na at 2.22–3.01 Å, 0 to 2 La at 2.24–3.35 Å, 0 to 1 Si at 1.60–1.67 Å
Volume 267.8 Å³ per formula unit, formation energy -50.40 eV per formula unit

Li2VO2F2
Space group P1 (No. 1), 28 atoms in the conventional cell
Cell: a = 5.156 Å, b = 5.168 Å, c = 10.275 Å, α = 89.55 °, β = 88.80 °, γ = 89.59 °
Li ×1 at 0.7963 0.9773 0.5957
Li ×1 at 0.2064 0.0136 0.4113
Li ×1 at 0.2882 0.9456 0.7545
Li ×1 at 0.7106 0.0379 0.2445
Li ×1 at 0.7833 0.5219 0.0939
Li ×1 at 0.7260 0.4435 0.7458
Li ×1 at 0.2861 0.5486 0.2545
Li ×1 at 0.2326 0.5056 0.9174
V ×1 at 0.7160 0.9509 0.9250
V ×1 at 0.2047 0.0567 0.0733
V ×1 at 0.7650 0.5067 0.4445
V ×1 at 0.2463 0.4829 0.5563
O ×1 at 0.4199 0.8020 0.9850
O ×1 at 0.8961 0.8925 0.0915
O ×1 at 0.4303 0.7230 0.4901
O ×1 at 0.9228 0.6123 0.6017
O ×1 at 0.5814 0.2668 0.5108
O ×1 at 0.0890 0.3791 0.3984
O ×1 at 0.6556 0.0563 0.7725
O ×1 at 0.1336 0.3626 0.1136
F ×1 at 0.8794 0.6198 0.8808
F ×1 at 0.3497 0.9320 0.2390
F ×1 at 0.3669 0.5545 0.7389
F ×1 at 0.8727 0.8620 0.3788
F ×1 at 0.1365 0.1247 0.6179
F ×1 at 0.6389 0.4339 0.2626
F ×1 at 0.0918 0.1282 0.8912
F ×1 at 0.5739 0.2592 0.0104
Volume 68.4 Å³ per formula unit, formation energy -19.50 eV per formula unit

Mg2CrTi3S8
Space group R-3m (No. 166), 42 atoms in the conventional cell
Cell: a = 7.235 Å, c = 17.942 Å
Mg ×6 at 0.0000 0.0000 0.6258
Ti ×9 at 0.5000 0.0000 0.5000
Cr ×3 at 0.3333 0.6667 0.6667
S ×18 at 0.1813 0.3625 0.5822
S ×6 at 0.6667 0.3333 0.5744
Volume 271.1 Å³ per formula unit, formation energy -20.12 eV per formula unit